Lowest-energy products of mixtures of solids, 0 K (computed)

FeF2 + IrF4 → FeF3 + IrF3   -37 ± 1.3 kcal/mol
4 US3 + 9 Sm2S3 → Sm10S19 + 4 Sm2US5   -35 ± 20 kcal/mol
Ac2O3 + CuO: no products of lower energy found
PdS2 + GeS2: no products of lower energy found

RhBr3 + LuBr3: no products of lower energy found
Dy2S3 + Cs2S → 2 CsDyS2   -1.51 ± 0.18 eV

PrCl3 + MoCl4: no products of lower energy found

38 P2S3 + 19 NiS -> 5 NiP2 + 13 P4S7 + 14 NiPS3
Formation energies (kcal/mol): P2S3 -24.3; NiS -21.9; NiP2 -29.1; P4S7 -57.1; NiPS3 -48.6.
ΔE = 5×(-29.1) + 13×(-57.1) + 14×(-48.6) − 38×(-24.3) − 19×(-21.9) ≈ -229 ± 20 kcal/mol

SmF3 + MnF4: no products of lower energy found

LaBr3 + FeBr3: no products of lower energy found

NiBr2 + Hg2Br2: no products of lower energy found

FeI2 + CdI2: no products of lower energy found